Crystal structures (calculated, ±0.03 eV/atom)

Tl4Ni7P6O24
Space group Cm (No. 8), 82 atoms in the conventional cell
Cell: a = 10.679 Å, b = 14.212 Å, c = 6.649 Å, β = 103.48 °
Tl ×2 at 0.3029 0.0000 0.5057; neighbours 6 O at 2.65–3.05 Å
Tl ×4 at 0.6204 0.1142 0.5319; neighbours 7 O at 2.61–2.96 Å
Tl ×2 at 0.9141 0.0000 0.4794; neighbours 8 O at 2.67–3.11 Å
Ni ×2 at 0.9991 0.0000 0.0000; neighbours 6 O at 2.00–2.10 Å
Ni ×4 at 0.6728 0.6895 0.8249; neighbours 6 O at 2.02–2.14 Å
Ni ×4 at 0.3342 0.6968 0.1852; neighbours 6 O at 2.04–2.12 Å
Ni ×4 at 0.5029 0.8802 0.0091; neighbours 6 O at 2.04–2.22 Å
P ×2 at 0.3052 0.0000 0.0123; neighbours 4 O at 1.50–1.56 Å
P ×4 at 0.4161 0.7003 0.7327; neighbours 4 O at 1.51–1.57 Å
P ×4 at 0.5920 0.6920 0.2744; neighbours 4 O at 1.51–1.58 Å
P ×2 at 0.6997 0.0000 0.0067; neighbours 4 O at 1.50–1.56 Å
O ×4 at 0.6941 0.2973 0.1463; neighbours 1 P at 1.54 Å, 2 Ni at 2.04–2.10 Å
O ×2 at 0.1905 0.0000 0.1057; neighbours 1 P at 1.50 Å, 1 Ni at 2.00 Å, 1 Tl at 2.65 Å
O ×4 at 0.3528 0.3080 0.5051; neighbours 1 P at 1.51 Å, 1 Ni at 2.09 Å, 2 Tl at 2.76–2.82 Å
O ×4 at 0.3104 0.0893 0.8791; neighbours 1 P at 1.56 Å, 2 Ni at 2.02–2.08 Å, 1 Tl at 2.77 Å
O ×4 at 0.3134 0.7099 0.8613; neighbours 1 P at 1.55 Å, 2 Ni at 2.05–2.12 Å, 1 Tl at 2.96 Å
O ×2 at 0.4369 0.0000 0.1722; neighbours 1 P at 1.55 Å, 2 Ni at 2.22 Å, 1 Tl at 2.91 Å
O ×4 at 0.4989 0.7800 0.2272; neighbours 1 P at 1.58 Å, 2 Ni at 2.04–2.08 Å, 1 Tl at 2.61 Å
O ×4 at 0.5056 0.3864 0.8007; neighbours 1 P at 1.56 Å, 2 Ni at 2.06–2.10 Å, 1 Tl at 2.67 Å
O ×4 at 0.6991 0.9092 0.1374; neighbours 1 P at 1.56 Å, 2 Ni at 2.06–2.11 Å, 2 Tl at 2.95–3.11 Å
O ×4 at 0.6522 0.6824 0.5028; neighbours 1 P at 1.51 Å, 1 Ni at 2.10 Å, 2 Tl at 2.92–3.05 Å
O ×4 at 0.5133 0.2157 0.7847; neighbours 1 P at 1.57 Å, 2 Ni at 2.04–2.14 Å, 1 Tl at 2.67 Å
O ×2 at 0.5620 0.0000 0.8608; neighbours 1 P at 1.56 Å, 2 Ni at 2.14 Å, 2 Tl at 2.91 Å
O ×2 at 0.8060 0.0000 0.8937; neighbours 1 P at 1.50 Å, 1 Ni at 2.02 Å
O ×4 at 0.4960 0.3901 0.2025; neighbours 1 P at 1.55 Å, 2 Ni at 2.07–2.10 Å, 1 Tl at 2.71 Å
Volume 490.7 Å³ per formula unit, formation energy -1.940 eV/atom

---

LiAgF3
Space group Cmmm (No. 65), 20 atoms in the conventional cell
Cell: a = 7.651 Å, b = 10.280 Å, c = 3.055 Å
Li ×4 at 0.7500 0.7500 0.5000; neighbours 6 F at 1.98–2.22 Å
Ag ×2 at 0.5000 0.0000 0.0000; neighbours 4 F at 2.10 Å
Ag ×2 at 0.5000 0.5000 0.0000; neighbours 4 F at 2.02 Å
F ×4 at 0.5000 0.8600 0.5000; neighbours 2 Ag at 2.10 Å, 2 Li at 2.22 Å
F ×8 at 0.1927 0.1349 0.0000; neighbours 2 Li at 1.98 Å, 1 Ag at 2.02 Å
Volume 60.1 Å³ per formula unit, formation energy -1.900 eV/atom